## Relaxed crystal structures (calculated, machine-learned potential, ±0.05 eV/atom)

### Ce2AgTl
Space group Fm-3m (No. 225), 16 atoms in the conventional cell
Cell: a = 7.663 Å
Ce ×8 at 0.7500 0.7500 0.2500; neighbours 4 Ag at 3.32 Å, 4 Tl at 3.32 Å, 6 Ce at 3.83 Å
Tl ×4 at 0.5000 0.5000 0.5000; neighbours 8 Ce at 3.32 Å
Ag ×4 at 0.0000 0.0000 0.0000; neighbours 8 Ce at 3.32 Å
Volume 112.5 Å³ per formula unit, formation energy -0.364 eV/atom
Same arrangement of atoms: Eu2AgZn, Sm2CdAl, Ba2HgPb, MgPm2Sn

### MgHoW2O6
Space group Pmn2_1 (No. 31), 20 atoms in the conventional cell
Cell: a = 7.600 Å, b = 5.583 Å, c = 5.287 Å
Ho ×2 at 0.0000 0.6857 0.9893; neighbours 8 O at 2.22–2.66 Å
Mg ×2 at 0.0000 0.1992 0.5122; neighbours 6 O at 2.02–2.54 Å
W ×4 at 0.7491 0.2466 0.0020; neighbours 6 O at 2.01–2.09 Å
O ×2 at 0.5000 0.1589 0.8761; neighbours 2 W at 2.07 Å, 1 Mg at 2.13 Å, 1 Ho at 2.22 Å
O ×4 at 0.8135 0.9486 0.8089; neighbours 2 W at 2.01 Å, 1 Ho at 2.25 Å, 1 Mg at 2.54 Å
O ×4 at 0.8132 0.4318 0.6763; neighbours 2 W at 2.07 Å, 1 Mg at 2.11 Å, 2 Ho at 2.60–2.66 Å
O ×2 at 0.5000 0.6890 0.6481; neighbours 1 Mg at 2.02 Å, 2 W at 2.09 Å, 1 Ho at 2.25 Å
Volume 112.2 Å³ per formula unit, formation energy -2.385 eV/atom

### Tm3Ir4Ge13
Space group Pm-3n (No. 223), 40 atoms in the conventional cell
Cell: a = 8.886 Å
Tm ×6 at 0.5000 0.0000 0.2500; neighbours 12 Ge at 3.08–3.20 Å, 4 Ir at 3.14 Å, 2 Tm at 4.44 Å
Ge ×2 at 0.0000 0.0000 0.0000
Ge ×24 at 0.3088 0.8555 0.0000; neighbours 2 Ir at 2.47 Å, 1 Ge at 2.57 Å, 3 Tm at 3.08–3.20 Å
Ir ×8 at 0.2500 0.7500 0.2500; neighbours 6 Ge at 2.47 Å, 3 Tm at 3.14 Å
Volume 350.8 Å³ per formula unit, formation energy -0.531 eV/atom
Same arrangement of atoms: Ce3Ir4Ge13, Tm3Rh4Ge13, Lu3Rh4Ge13, Lu3Os4Ge13

### Mn3Cr2Sb3O16
Space group Cm (No. 8), 48 atoms in the conventional cell
Cell: a = 10.380 Å, b = 5.903 Å, c = 8.805 Å, β = 90.43 °
Mn ×2 at 0.6693 0.5000 0.2151; neighbours 6 O at 1.92–2.19 Å
Mn ×4 at 0.5859 0.7513 0.7100; neighbours 6 O at 1.90–1.96 Å
Cr ×2 at 0.8287 0.5000 0.4931; neighbours 6 O at 1.99–2.01 Å
Cr ×2 at 0.6590 0.0000 0.9839; neighbours 6 O at 1.94–2.05 Å
Sb ×4 at 0.9183 0.2511 0.2097; neighbours 6 O at 1.95–2.01 Å
Sb ×2 at 0.8353 0.0000 0.7091; neighbours 6 O at 1.95–2.03 Å
O ×4 at 0.9187 0.2513 0.6041; neighbours 1 Sb at 1.95 Å, 1 Mn at 1.96 Å, 1 Cr at 1.99 Å
O ×2 at 0.9781 0.5000 0.3484; neighbours 2 Sb at 2.01 Å, 1 Cr at 2.01 Å
O ×2 at 0.8482 0.5000 0.0842; neighbours 2 Sb at 1.97 Å, 1 Mn at 2.19 Å
O ×2 at 0.9880 0.0000 0.3298; neighbours 2 Sb at 1.96 Å, 1 Mn at 2.14 Å
O ×2 at 0.5060 0.5000 0.8172; neighbours 2 Mn at 1.95 Å, 1 Sb at 2.01 Å
O ×4 at 0.7621 0.2848 0.3372; neighbours 1 Mn at 1.92 Å, 1 Sb at 1.99 Å, 1 Cr at 1.99 Å
O ×2 at 0.8338 0.0000 0.0941; neighbours 2 Sb at 2.00 Å, 1 Cr at 2.05 Å
O ×2 at 0.6627 0.5000 0.6046; neighbours 2 Mn at 1.93 Å, 1 Cr at 1.99 Å
O ×4 at 0.7337 0.7812 0.8380; neighbours 1 Mn at 1.90 Å, 1 Cr at 1.98 Å, 1 Sb at 2.02 Å
O ×2 at 0.6630 0.0000 0.5982; neighbours 2 Mn at 1.94 Å, 1 Sb at 2.03 Å
O ×4 at 0.5831 0.7466 0.1050; neighbours 1 Sb at 1.95 Å, 1 Mn at 1.96 Å, 1 Cr at 2.00 Å
O ×2 at 0.5244 0.0000 0.8302; neighbours 2 Mn at 1.92 Å, 1 Cr at 1.94 Å
Volume 269.7 Å³ per formula unit, formation energy -1.765 eV/atom

### V2MoO8
Space group Cm (No. 8), 22 atoms in the conventional cell
Cell: a = 3.693 Å, b = 18.881 Å, c = 4.108 Å, β = 90.64 °
V ×4 at 0.9791 0.6882 0.9553; neighbours 6 O at 1.59–2.52 Å
Mo ×2 at 0.5677 0.0000 0.9739; neighbours 6 O at 1.70–2.41 Å
O ×2 at 0.0496 0.5000 0.5612; neighbours 2 Mo at 1.70–2.41 Å
O ×4 at 0.9818 0.7912 0.0380; neighbours 3 V at 1.91–1.98 Å
O ×4 at 0.9893 0.5972 0.0625; neighbours 1 V at 1.77 Å, 1 Mo at 1.89 Å
O ×4 at 0.4767 0.8136 0.5687; neighbours 2 V at 1.59–2.52 Å
O ×2 at 0.0289 0.0000 0.0689; neighbours 2 Mo at 1.74–2.03 Å
Volume 143.2 Å³ per formula unit, formation energy -2.152 eV/atom

### Na4MgCo2O6
Space group P1 (No. 1), 13 atoms in the conventional cell
Cell: a = 5.804 Å, b = 5.898 Å, c = 6.965 Å, α = 100.85 °, β = 104.24 °, γ = 118.21 °
Na ×1 at 0.6333 0.0506 0.4571; neighbours 4 O at 2.20–2.42 Å
Na ×1 at 0.0428 0.6187 0.4319; neighbours 4 O at 2.22–2.46 Å
Na ×1 at 0.6454 0.6492 0.6664; neighbours 4 O at 2.20–2.43 Å
Na ×1 at 0.9070 0.9271 0.1681; neighbours 4 O at 2.26–2.36 Å
Mg ×1 at 0.4091 0.4117 0.1453; neighbours 4 O at 1.90–2.05 Å
Co ×1 at 0.2769 0.8165 0.8904; neighbours 3 O at 1.77–1.80 Å
Co ×1 at 0.7778 0.3298 0.9205; neighbours 4 O at 1.77–1.97 Å
O ×1 at 0.5750 0.4784 0.9285; neighbours 1 Co at 1.77 Å, 1 Mg at 1.99 Å, 2 Na at 2.28–2.33 Å
O ×1 at 0.3384 0.0347 0.1353; neighbours 1 Co at 1.77 Å, 1 Mg at 2.05 Å, 2 Na at 2.36–2.42 Å
O ×1 at 0.0376 0.3480 0.1368; neighbours 1 Co at 1.80 Å, 1 Mg at 1.99 Å, 2 Na at 2.30–2.34 Å
O ×1 at 0.4925 0.9399 0.7415; neighbours 2 Co at 1.80–1.97 Å, 3 Na at 2.31–2.46 Å
O ×1 at 0.9597 0.4843 0.7336; neighbours 2 Co at 1.79–1.96 Å, 3 Na at 2.37–2.46 Å
O ×1 at 0.7169 0.7237 0.3825; neighbours 1 Mg at 1.90 Å, 4 Na at 2.20–2.26 Å
Volume 190.3 Å³ per formula unit, formation energy -1.569 eV/atom